Relaxed crystal structures (computed, ±1.2 kcal/mol per atom)

### MgNi2ScSbO6
Space group R3 (No. 146), 33 atoms in the conventional cell
Cell: a = 5.294 Å, c = 15.205 Å
Mg ×3 at 0.0000 0.0000 0.6648; neighbours 6 O at 1.99–2.11 Å
Sc ×3 at 0.3333 0.6667 0.5061; neighbours 6 O at 2.03–2.23 Å
Ni ×3 at 0.6667 0.3333 0.3561; neighbours 6 O at 2.09–2.22 Å
Ni ×3 at 0.0000 0.0000 0.4968; neighbours 6 O at 2.11–2.13 Å
Sb ×3 at 0.6667 0.3333 0.6436; neighbours 6 O at 2.28–2.30 Å
O ×9 at 0.6653 0.7376 0.5879; neighbours 1 Mg at 1.99 Å, 1 Sc at 2.03 Å, 2 Ni at 2.13–2.22 Å, 1 Sb at 2.30 Å
O ×9 at 0.3027 0.3276 0.4123; neighbours 2 Ni at 2.09 Å, 1 Mg at 2.11 Å, 1 Sc at 2.23 Å, 1 Sb at 2.28 Å
Volume 123.0 Å³ per formula unit, formation energy −515 kcal/mol

### RhSbAs
Space group P2_1/c (No. 14), 12 atoms in the conventional cell
Cell: a = 6.324 Å, b = 6.301 Å, c = 6.378 Å, β = 115.15 °
Sb ×4 at 0.6560 0.3707 0.3657; neighbours 3 Rh at 2.62–2.64 Å, 1 As at 2.65 Å
As ×4 at 0.8464 0.6377 0.1753; neighbours 3 Rh at 2.44 Å, 1 Sb at 2.65 Å
Rh ×4 at 0.7840 0.9927 0.2935; neighbours 3 As at 2.44 Å, 3 Sb at 2.62–2.64 Å, 1 Rh at 2.88 Å
Volume 57.5 Å³ per formula unit, formation energy −40 kcal/mol